## Relaxed crystal structures (calculated, ±0.05 eV/atom)

### W2Re
Space group Fmmm (No. 69), 12 atoms in the conventional cell
Cell: a = 3.133 Å, b = 4.444 Å, c = 13.296 Å
Re ×4 at 0.5000 0.0000 0.5000; neighbours 8 W at 2.70–3.13 Å, 6 Re at 2.72–3.13 Å
W ×8 at 0.0000 0.0000 0.3344; neighbours 4 Re at 2.70–3.13 Å, 10 W at 2.72–3.16 Å
Volume 46.3 Å³ per formula unit, formation energy 0.076 eV/atom

### WRe3
Space group I4/mmm (No. 139), 8 atoms in the conventional cell
Cell: a = 3.912 Å, c = 7.843 Å
Re ×4 at 0.5000 0.0000 0.7500; neighbours 8 Re at 2.77 Å, 4 W at 2.77 Å
Re ×2 at 0.5000 0.5000 0.0000; neighbours 4 W at 2.77 Å, 8 Re at 2.77 Å
W ×2 at 0.0000 0.0000 0.0000; neighbours 12 Re at 2.77 Å, 4 W at 3.91 Å
Volume 60.0 Å³ per formula unit, formation energy 0.144 eV/atom

### W3Re
Space group Pm-3n (No. 223), 8 atoms in the conventional cell
Cell: a = 5.004 Å
Re ×2 at 0.0000 0.0000 0.0000; neighbours 12 W at 2.80 Å
W ×6 at 0.2500 0.0000 0.5000; neighbours 10 W at 2.50–3.06 Å, 4 Re at 2.80 Å
Volume 62.7 Å³ per formula unit, formation energy 0.040 eV/atom

### YRe2
Space group P6_3/mmc (No. 194), 12 atoms in the conventional cell
Cell: a = 5.391 Å, c = 8.798 Å
Y ×4 at 0.3333 0.6667 0.4377; neighbours 12 Re at 3.14–3.16 Å, 4 Y at 3.30 Å
Re ×6 at 0.1705 0.3411 0.7500; neighbours 6 Re at 2.63–2.76 Å, 6 Y at 3.14–3.16 Å
Re ×2 at 0.0000 0.0000 0.0000; neighbours 6 Re at 2.72 Å, 6 Y at 3.16 Å
Volume 55.4 Å³ per formula unit, formation energy -0.194 eV/atom